# Crystal structures (calculated, machine-learned potential, ±0.03 eV per atom)

MgNb2Te4Cl10O
Space group P1 (No. 1), 18 atoms in the conventional cell
Cell: a = 6.175 Å, b = 8.897 Å, c = 9.311 Å, α = 77.99 °, β = 82.44 °, γ = 72.48 °
Mg ×1 at 0.2710 0.0250 0.4280; neighbours 5 Cl at 2.40–2.53 Å, 1 Te at 3.27 Å
Nb ×1 at 0.5151 0.6379 0.6476; neighbours 1 O at 2.06 Å, 5 Cl at 2.28–2.51 Å
Nb ×1 at 0.4863 0.3834 0.3694; neighbours 1 O at 1.77 Å, 5 Cl at 2.30–2.64 Å
Te ×1 at 0.2099 0.8912 0.1384; neighbours 2 Te at 2.72–2.75 Å, 1 Mg at 3.27 Å
Te ×1 at 0.0920 0.1891 0.9711; neighbours 2 Te at 2.72 Å
Te ×1 at 0.8776 0.8169 0.0205; neighbours 2 Te at 2.72–2.75 Å
Te ×1 at 0.8015 0.1017 0.8303; neighbours 2 Te at 2.72 Å
Cl ×1 at 0.4296 0.1797 0.2173; neighbours 1 Mg at 2.43 Å, 1 Nb at 2.64 Å
Cl ×1 at 0.3393 0.4989 0.8371; neighbours 1 Nb at 2.28 Å
Cl ×1 at 0.8608 0.1902 0.4075; neighbours 1 Nb at 2.45 Å, 1 Mg at 2.53 Å
Cl ×1 at 0.1157 0.5286 0.3144; neighbours 1 Nb at 2.33 Å
Cl ×1 at 0.6393 0.5028 0.1525; neighbours 1 Nb at 2.30 Å
Cl ×1 at 0.3478 0.1979 0.5714; neighbours 1 Mg at 2.41 Å, 1 Nb at 2.48 Å
Cl ×1 at 0.8855 0.4759 0.6886; neighbours 1 Nb at 2.34 Å
Cl ×1 at 0.6349 0.8110 0.4264; neighbours 1 Mg at 2.47 Å, 1 Nb at 2.48 Å
Cl ×1 at 0.1301 0.8164 0.5790; neighbours 1 Mg at 2.40 Å, 1 Nb at 2.51 Å
Cl ×1 at 0.5414 0.8247 0.7894; neighbours 1 Nb at 2.38 Å
O ×1 at 0.5075 0.5002 0.4967; neighbours 2 Nb at 1.77–2.06 Å
Volume 475.8 Å³ per formula unit, formation energy -22.70 eV per formula unit

---

MgNb2S4Cl4
Space group Cm (No. 8), 22 atoms in the conventional cell
Cell: a = 6.245 Å, b = 11.405 Å, c = 7.281 Å, β = 115.17 °
Mg ×2 at 0.5857 0.0000 0.3300; neighbours 3 S at 2.35–2.53 Å, 2 Cl at 2.64 Å
Nb ×4 at 0.0015 0.1243 0.0121; neighbours 4 S at 2.46–2.53 Å, 4 Cl at 2.58–2.68 Å, 1 Nb at 2.84 Å
S ×2 at 0.3475 0.5000 0.7076; neighbours 1 S at 2.07 Å, 2 Nb at 2.46 Å, 1 Mg at 2.53 Å
S ×2 at 0.1952 0.0000 0.3192; neighbours 1 Mg at 2.41 Å, 2 Nb at 2.48 Å
S ×2 at 0.7040 0.0000 0.0633; neighbours 1 Mg at 2.35 Å, 2 Nb at 2.49 Å
S ×2 at 0.2133 0.0000 0.8522; neighbours 1 S at 2.07 Å, 2 Nb at 2.53 Å
Cl ×4 at 0.5899 0.2236 0.7914; neighbours 2 Nb at 2.58–2.64 Å
Cl ×4 at 0.4297 0.2167 0.2344; neighbours 2 Nb at 2.59–2.68 Å, 1 Mg at 2.64 Å
Volume 234.7 Å³ per formula unit, formation energy -13.33 eV per formula unit

---

MgNb2S4Cl4
Space group P1 (No. 1), 11 atoms in the conventional cell
Cell: a = 6.025 Å, b = 6.471 Å, c = 6.562 Å, α = 79.96 °, β = 68.10 °, γ = 62.33 °
Mg ×1 at 0.3901 0.2261 0.5035; neighbours 4 S at 2.53–2.73 Å, 2 Cl at 2.55 Å
Nb ×1 at 0.8768 0.2469 0.9997; neighbours 4 S at 2.42–2.62 Å, 4 Cl at 2.59–2.63 Å, 1 Nb at 2.76 Å
Nb ×1 at 0.1171 0.7656 0.9995; neighbours 4 S at 2.43–2.61 Å, 4 Cl at 2.56–2.69 Å, 1 Nb at 2.76 Å
S ×1 at 0.8889 0.0061 0.3266; neighbours 2 Nb at 2.43 Å, 1 Mg at 2.53 Å
S ×1 at 0.1057 0.0076 0.6724; neighbours 2 Nb at 2.42 Å, 1 Mg at 2.54 Å
S ×1 at 0.3933 0.0050 0.8908; neighbours 1 S at 2.24 Å, 2 Nb at 2.61 Å, 1 Mg at 2.69 Å
S ×1 at 0.6024 0.0049 0.1101; neighbours 1 S at 2.24 Å, 2 Nb at 2.61 Å, 1 Mg at 2.73 Å
Cl ×1 at 0.9920 0.4494 0.2330; neighbours 2 Nb at 2.56–2.62 Å
Cl ×1 at 0.5582 0.4496 0.7655; neighbours 2 Nb at 2.57–2.63 Å
Cl ×1 at 0.0063 0.5608 0.7530; neighbours 1 Mg at 2.55 Å, 2 Nb at 2.60–2.68 Å
Cl ×1 at 0.4336 0.5592 0.2461; neighbours 1 Mg at 2.55 Å, 2 Nb at 2.59–2.69 Å
Volume 210.2 Å³ per formula unit, formation energy -13.76 eV per formula unit

---

Sr4MgNi2Cl2O6
Space group Imm2 (No. 44), 30 atoms in the conventional cell
Cell: a = 3.728 Å, b = 3.847 Å, c = 32.431 Å
Sr ×2 at 0.0000 0.0000 0.2819; neighbours 9 O at 2.67–2.80 Å
Sr ×2 at 0.0000 0.0000 0.6993; neighbours 7 O at 2.33–2.70 Å
Sr ×2 at 0.0000 0.0000 0.3880; neighbours 4 O at 2.38 Å, 5 Cl at 3.15–3.71 Å
Sr ×2 at 0.0000 0.0000 0.5910; neighbours 6 O at 2.43–2.74 Å, 1 Cl at 2.87 Å
Mg ×2 at 0.5000 0.5000 0.5143; neighbours 1 O at 1.89 Å, 5 Cl at 2.43–2.71 Å
Ni ×2 at 0.5000 0.5000 0.3319; neighbours 5 O at 1.91–1.97 Å
Ni ×2 at 0.5000 0.5000 0.6419; neighbours 4 O at 1.87–2.25 Å
Cl ×2 at 0.0000 0.0000 0.5025; neighbours 4 Mg at 2.71 Å, 2 Sr at 2.87–3.71 Å
Cl ×2 at 0.5000 0.5000 0.4394; neighbours 1 Mg at 2.43 Å, 4 Sr at 3.15 Å
O ×2 at 0.5000 0.0000 0.3417; neighbours 2 Ni at 1.95 Å, 4 Sr at 2.39–2.69 Å
O ×2 at 0.0000 0.5000 0.3446; neighbours 2 Ni at 1.91 Å, 4 Sr at 2.38–2.80 Å
O ×2 at 0.5000 0.0000 0.6392; neighbours 2 Ni at 1.93 Å, 4 Sr at 2.43–2.70 Å
O ×2 at 0.5000 0.5000 0.5726; neighbours 1 Mg at 1.89 Å, 1 Ni at 2.25 Å, 4 Sr at 2.74 Å
O ×2 at 0.5000 0.5000 0.2710; neighbours 1 Ni at 1.97 Å, 5 Sr at 2.33–2.70 Å
O ×2 at 0.5000 0.5000 0.6997; neighbours 1 Ni at 1.87 Å, 5 Sr at 2.67 Å
Volume 232.5 Å³ per formula unit, formation energy -35.37 eV per formula unit

---

Sr4MgNi2Cl2O6
Space group I4/mmm (No. 139), 30 atoms in the conventional cell
Cell: a = 3.940 Å, c = 29.154 Å
Sr ×4 at 0.5000 0.5000 0.9431; neighbours 8 O at 2.57–2.65 Å
Sr ×4 at 0.5000 0.5000 0.8258; neighbours 4 O at 2.57 Å, 5 Cl at 3.02–3.25 Å
Mg ×2 at 0.5000 0.5000 0.5000; neighbours 4 O at 1.97 Å
Ni ×4 at 0.0000 0.0000 0.8841; neighbours 4 O at 1.97 Å
Cl ×4 at 0.0000 0.0000 0.7856; neighbours 5 Sr at 3.02–3.25 Å
O ×8 at 0.5000 0.0000 0.8825; neighbours 2 Ni at 1.97 Å, 4 Sr at 2.57–2.65 Å
O ×4 at 0.5000 0.0000 0.0000; neighbours 2 Mg at 1.97 Å, 4 Sr at 2.57 Å
Volume 226.2 Å³ per formula unit, formation energy -36.81 eV per formula unit

---

Sr4MgNi2Cl2O6
Space group P-4m2 (No. 115), 15 atoms in the conventional cell
Cell: a = 3.900 Å, c = 17.052 Å
Sr ×2 at 0.0000 0.5000 0.9230; neighbours 9 O at 2.39–2.87 Å
Sr ×2 at 0.0000 0.5000 0.7238; neighbours 4 O at 2.33 Å, 4 Cl at 3.56 Å
Mg ×1 at 0.0000 0.0000 0.5000; neighbours 4 Cl at 2.50 Å
Ni ×2 at 0.5000 0.0000 0.8230; neighbours 5 O at 1.94–1.99 Å
Cl ×2 at 0.5000 0.0000 0.5914; neighbours 2 Mg at 2.50 Å, 4 Sr at 3.56 Å
O ×2 at 0.0000 0.0000 0.7991; neighbours 2 Ni at 1.99 Å, 4 Sr at 2.33–2.87 Å
O ×2 at 0.5000 0.5000 0.7994; neighbours 2 Ni at 1.99 Å, 4 Sr at 2.34–2.87 Å
O ×2 at 0.5000 0.0000 0.9369; neighbours 1 Ni at 1.94 Å, 5 Sr at 2.39–2.77 Å
Volume 259.3 Å³ per formula unit, formation energy -32.39 eV per formula unit